Isostructural LW2O8, L = Ti, V, Mn and Ni, P2/c (No. 13) (computed, ±0.7 kcal/mol per atom)

| compound | a (Å) | b (Å) | c (Å) | β (°) | volume per formula unit (Å³) | L–O distance (Å) | formation energy (kcal/mol) |
| --- | --- | --- | --- | --- | --- | --- | --- |
| TiW2O8 | 4.872 | 5.716 | 10.324 | 118.1 | 126.8 | 1.91 | -615 |
| VW2O8 | 4.827 | 5.754 | 10.152 | 116.7 | 126.0 | 1.81 | -558 |
| MnW2O8 | 4.844 | 5.617 | 10.076 | 118.1 | 120.9 | 1.86 | -506 |
| NiW2O8 | 4.941 | 5.785 | 10.406 | 118.1 | 131.1 | 1.97 | -396 |

Isostructural J3B2, J = V, Nb and Ta, P4/mbm (No. 127) (±1.2 kcal/mol per atom)

compound	a (Å)	c (Å)	J–B distance (Å)	formation energy from the elements (kcal/mol)
V3B2	5.719	3.014	2.27	-81
Nb3B2	6.186	3.283	2.45	-81
Ta3B2	6.172	3.281	2.44	-85

Isostructural EF6, E = Mo, Tc, Ru and Rh, Im-3m (No. 229) (±3 kJ/mol per atom)

| compound | a (Å) | E–F distance (Å) | formation energy (kJ/mol) |
| --- | --- | --- | --- |
| MoF6 | 6.330 | 1.82 | -1603 |
| TcF6 | 6.258 | 1.81 | -1204 |
| RuF6 | 6.241 | 1.81 | -891 |
| RhF6 | 6.188 | 1.82 | -671 |

Isostructural Na2ECPO7, E = Sm, Tb, Dy, Ho, Er, Tm and Lu, P2_1/m (No. 11) (±0.7 kcal/mol per atom)

compound   a (Å)  b (Å)  c (Å)  β (°)  volume per formula unit (Å³)  E–O distance (Å)  energy of formation (kcal/mol)
Na2SmCPO7  5.060  6.998  9.372  90.0   165.9                         2.30              -723
Na2TbCPO7  5.007  6.951  9.358  90.8   162.9                         2.26              -727
Na2DyCPO7  5.002  6.934  9.347  90.7   162.1                         2.24              -730
Na2HoCPO7  4.994  6.917  9.334  90.8   161.2                         2.23              -731
Na2ErCPO7  4.992  6.902  9.319  90.7   160.5                         2.22              -733
Na2TmCPO7  5.006  6.882  9.298  90.7   160.1                         2.21              -732
Na2LuCPO7  5.042  6.845  9.245  90.7   159.5                         2.18              -730